## Relaxed crystal structures (computed, machine-learned potential, ±1.5 kcal/mol per atom)

### Cs2GeP4O13
Space group P-1 (No. 2), 40 atoms in the conventional cell
Cell: a = 4.950 Å, b = 7.796 Å, c = 15.790 Å, α = 84.34 °, β = 84.43 °, γ = 81.13 °
Cs ×2 at 0.2699 0.2972 0.0303; neighbours 10 O at 2.90–3.81 Å
Cs ×2 at 0.6671 0.7475 0.4873; neighbours 11 O at 3.01–3.64 Å
Ge ×2 at 0.5542 0.9353 0.2406; neighbours 6 O at 1.85–1.88 Å
P ×2 at 0.6659 0.4112 0.6947; neighbours 4 O at 1.46–1.59 Å
P ×2 at 0.3135 0.6826 0.7866; neighbours 4 O at 1.46–1.59 Å
P ×2 at 0.9904 0.0862 0.3350; neighbours 4 O at 1.47–1.62 Å
P ×2 at 0.1139 0.7796 0.1516; neighbours 4 O at 1.47–1.61 Å
O ×2 at 0.8115 0.4207 0.6095; neighbours 1 P at 1.46 Å, 3 Cs at 3.05–3.42 Å
O ×2 at 0.5519 0.7087 0.2901; neighbours 1 P at 1.52 Å, 1 Ge at 1.86 Å, 1 Cs at 3.27 Å
O ×2 at 0.2083 0.7009 0.0710; neighbours 1 P at 1.47 Å, 3 Cs at 2.90–3.24 Å
O ×2 at 0.8890 0.1513 0.4183; neighbours 1 P at 1.47 Å, 3 Cs at 3.01–3.53 Å
O ×2 at 0.9550 0.2426 0.2592; neighbours 2 P at 1.58–1.62 Å, 1 Cs at 3.81 Å
O ×2 at 0.4398 0.8376 0.8080; neighbours 1 P at 1.52 Å, 1 Ge at 1.86 Å, 1 Cs at 3.07 Å
O ×2 at 0.2758 0.9220 0.1719; neighbours 1 P at 1.54 Å, 1 Ge at 1.86 Å, 1 Cs at 3.50 Å
O ×2 at 0.8345 0.9461 0.3094; neighbours 1 P at 1.54 Å, 1 Ge at 1.86 Å, 1 Cs at 3.17 Å
O ×2 at 0.2992 0.0199 0.3285; neighbours 1 P at 1.53 Å, 1 Ge at 1.88 Å, 2 Cs at 3.57–3.61 Å
O ×2 at 0.1394 0.6320 0.2307; neighbours 2 P at 1.57–1.61 Å
O ×2 at 0.7377 0.4426 0.1408; neighbours 1 P at 1.46 Å, 3 Cs at 3.14–3.42 Å
O ×2 at 0.4876 0.3985 0.2895; neighbours 2 P at 1.59 Å, 1 Cs at 3.64 Å
O ×2 at 0.1918 0.1458 0.8459; neighbours 1 P at 1.53 Å, 1 Ge at 1.85 Å, 1 Cs at 3.32 Å
Volume 298.5 Å³ per formula unit, formation energy -1138 kcal/mol

---

### BaCaWF7
Space group P2_1/c (No. 14), 40 atoms in the conventional cell
Cell: a = 5.701 Å, b = 10.885 Å, c = 9.619 Å, β = 90.58 °
Ba ×4 at 0.7278 0.3494 0.9768; neighbours 11 F at 2.58–3.47 Å
Ca ×4 at 0.3049 0.4279 0.6414; neighbours 7 F at 2.21–2.44 Å
W ×4 at 0.8054 0.6569 0.7034; neighbours 6 F at 2.05–2.09 Å
F ×4 at 0.8874 0.3935 0.3904; neighbours 1 W at 2.05 Å, 1 Ca at 2.25 Å, 1 Ba at 2.92 Å
F ×4 at 0.6599 0.9910 0.1007; neighbours 1 W at 2.06 Å, 2 Ca at 2.25–2.44 Å
F ×4 at 0.5037 0.7439 0.7750; neighbours 1 W at 2.09 Å, 1 Ca at 2.41 Å, 2 Ba at 2.92–2.98 Å
F ×4 at 0.0813 0.4407 0.1267; neighbours 1 W at 2.05 Å, 2 Ba at 2.66–2.72 Å
F ×4 at 0.7036 0.7645 0.0192; neighbours 1 W at 2.05 Å, 1 Ca at 2.36 Å, 2 Ba at 2.75–3.47 Å
F ×4 at 0.9892 0.8065 0.7795; neighbours 1 W at 2.07 Å, 1 Ca at 2.27 Å, 2 Ba at 3.00–3.30 Å
F ×4 at 0.5858 0.9820 0.6464; neighbours 1 Ca at 2.21 Å, 2 Ba at 2.58 Å
Volume 149.2 Å³ per formula unit, formation energy -772 kcal/mol

---

### Na4Mn3P4O15
Space group Pna2_1 (No. 33), 104 atoms in the conventional cell
Cell: a = 17.874 Å, b = 10.731 Å, c = 6.618 Å
Na ×4 at 0.7917 0.2552 0.6608; neighbours 7 O at 2.43–2.63 Å
Na ×4 at 0.0347 0.5455 0.3212; neighbours 6 O at 2.30–2.72 Å
Na ×4 at 0.5060 0.5196 0.1888; neighbours 6 O at 2.33–2.43 Å
Na ×4 at 0.6005 0.2272 0.5622; neighbours 6 O at 2.31–3.04 Å
Mn ×4 at 0.3601 0.4861 0.4129; neighbours 6 O at 2.11–2.27 Å
Mn ×4 at 0.3381 0.0026 0.3989; neighbours 6 O at 2.13–2.29 Å
Mn ×4 at 0.7587 0.7578 0.6803; neighbours 6 O at 2.10–2.45 Å
P ×4 at 0.4470 0.2273 0.3507; neighbours 4 O at 1.51–1.63 Å
P ×4 at 0.1779 0.9830 0.4200; neighbours 4 O at 1.53–1.56 Å
P ×4 at 0.7011 0.9952 0.4075; neighbours 4 O at 1.52–1.55 Å
P ×4 at 0.9362 0.7445 0.5435; neighbours 4 O at 1.50–1.62 Å
O ×4 at 0.7364 0.6234 0.4490; neighbours 1 P at 1.56 Å, 2 Mn at 2.14–2.29 Å, 1 Na at 2.43 Å
O ×4 at 0.8428 0.4644 0.7156; neighbours 1 P at 1.53 Å, 1 Mn at 2.13 Å, 2 Na at 2.30–2.45 Å
O ×4 at 0.8532 0.5144 0.0810; neighbours 1 P at 1.52 Å, 1 Mn at 2.13 Å, 2 Na at 2.43–2.72 Å
O ×4 at 0.5805 0.1445 0.8876; neighbours 1 P at 1.52 Å, 1 Mn at 2.15 Å, 2 Na at 2.36 Å
O ×4 at 0.0548 0.1289 0.9442; neighbours 1 P at 1.52 Å, 1 Mn at 2.17 Å, 2 Na at 2.33–2.43 Å
O ×4 at 0.5185 0.7947 0.6251; neighbours 2 P at 1.62 Å, 1 Na at 2.66 Å
O ×4 at 0.6247 0.5008 0.5982; neighbours 1 P at 1.53 Å, 1 Mn at 2.11 Å, 2 Na at 2.42–2.98 Å
O ×4 at 0.2583 0.6116 0.4426; neighbours 1 P at 1.55 Å, 2 Mn at 2.11–2.27 Å, 1 Na at 2.51 Å
O ×4 at 0.6180 0.2440 0.2175; neighbours 1 P at 1.50 Å, 1 Mn at 2.22 Å, 1 Na at 2.31 Å
O ×4 at 0.8655 0.0473 0.7273; neighbours 1 P at 1.53 Å, 1 Mn at 2.11 Å, 2 Na at 2.33–2.63 Å
O ×4 at 0.2485 0.8874 0.8910; neighbours 1 P at 1.55 Å, 2 Mn at 2.10–2.22 Å, 1 Na at 2.46 Å
O ×4 at 0.7728 0.8986 0.9018; neighbours 1 P at 1.55 Å, 2 Mn at 2.12–2.25 Å, 1 Na at 2.58 Å
O ×4 at 0.0371 0.8621 0.9059; neighbours 1 P at 1.52 Å, 1 Mn at 2.27 Å, 3 Na at 2.33–3.04 Å
O ×4 at 0.8636 0.2981 0.3335; neighbours 1 P at 1.52 Å, 2 Mn at 2.23–2.45 Å, 1 Na at 2.56 Å
O ×4 at 0.5143 0.8666 0.9845; neighbours 1 P at 1.51 Å, 3 Na at 2.34–2.45 Å
Volume 317.4 Å³ per formula unit, formation energy -1521 kcal/mol

---

### Ho3Pt2Ga9
Space group Immm (No. 71), 28 atoms in the conventional cell
Cell: a = 4.161 Å, b = 9.877 Å, c = 12.127 Å
Ho ×2 at 0.5000 0.0000 0.0000; neighbours 12 Ga at 3.15–3.18 Å, 4 Pt at 3.45 Å, 4 Ho at 3.88–4.16 Å
Ho ×4 at 0.5000 0.0000 0.3203; neighbours 14 Ga at 3.01–3.70 Å, 2 Pt at 3.09 Å, 4 Ho at 3.88–4.36 Å
Ga ×2 at 0.0000 0.0000 0.5000; neighbours 4 Ga at 2.69 Å, 4 Ho at 3.01 Å, 4 Pt at 3.02 Å
Ga ×8 at 0.0000 0.8747 0.8332; neighbours 4 Ga at 2.48–2.63 Å, 1 Pt at 2.52 Å, 5 Ho at 3.05–3.70 Å
Ga ×8 at 0.0000 0.7797 0.6304; neighbours 2 Pt at 2.61 Å, 4 Ga at 2.62–2.69 Å, 4 Ho at 3.07–3.60 Å
Pt ×4 at 0.5000 0.2218 0.5000; neighbours 8 Ga at 2.52–3.02 Å, 4 Ho at 3.09–3.45 Å
Volume 249.2 Å³ per formula unit, formation energy -251 kcal/mol

---

### Na6B4Sb2SO16
Space group P1 (No. 1), 58 atoms in the conventional cell
Cell: a = 9.786 Å, b = 9.845 Å, c = 9.875 Å, α = 61.29 °, β = 61.52 °, γ = 60.50 °
Na ×1 at 0.0225 0.4542 0.0540; neighbours 6 O at 2.33–2.52 Å
Na ×1 at 0.0320 0.0419 0.4553; neighbours 6 O at 2.28–2.58 Å
Na ×1 at 0.4469 0.0624 0.0280; neighbours 6 O at 2.29–2.59 Å
Na ×1 at 0.0266 0.4698 0.4604; neighbours 6 O at 2.29–2.57 Å
Na ×1 at 0.2871 0.2922 0.6910; neighbours 6 O at 2.37–2.51 Å
Na ×1 at 0.2923 0.7029 0.2980; neighbours 6 O at 2.26–2.66 Å
Na ×1 at 0.4702 0.4605 0.0312; neighbours 6 O at 2.32–2.65 Å
Na ×1 at 0.4745 0.0265 0.4494; neighbours 6 O at 2.28–2.71 Å
Na ×1 at 0.2844 0.7286 0.6773; neighbours 7 O at 2.38–2.90 Å
Na ×1 at 0.7085 0.2853 0.2866; neighbours 6 O at 2.23–2.44 Å
Na ×1 at 0.7087 0.2852 0.7247; neighbours 6 O at 2.25–2.57 Å
Na ×1 at 0.7350 0.6765 0.2776; neighbours 7 O at 2.27–2.64 Å
B ×1 at 0.0502 0.6586 0.6558; neighbours 3 O at 1.32–1.43 Å
B ×1 at 0.6477 0.0269 0.6557; neighbours 3 O at 1.34–1.40 Å
B ×1 at 0.6458 0.6720 0.0502; neighbours 3 O at 1.31–1.42 Å
B ×1 at 0.6474 0.6580 0.6483; neighbours 3 O at 1.35–1.42 Å
B ×1 at 0.1001 0.0937 0.0780; neighbours 3 O at 1.36–1.42 Å
B ×1 at 0.0798 0.0886 0.7417; neighbours 3 O at 1.37–1.39 Å
B ×1 at 0.0970 0.7284 0.0795; neighbours 3 O at 1.35–1.40 Å
B ×1 at 0.7348 0.0912 0.0877; neighbours 3 O at 1.34–1.41 Å
Sb ×1 at 0.8636 0.8766 0.8758; neighbours 6 O at 1.95–2.00 Å
Sb ×1 at 0.8767 0.3996 0.8637; neighbours 5 O at 2.07–2.32 Å
Sb ×1 at 0.8784 0.8695 0.3775; neighbours 5 O at 2.00–2.28 Å
Sb ×1 at 0.3783 0.8713 0.8725; neighbours 6 O at 1.96–1.99 Å
S ×1 at 0.5106 0.4832 0.5070; neighbours 4 O at 1.47 Å
S ×1 at 0.2470 0.2525 0.2571; neighbours 4 O at 1.47 Å
O ×1 at 0.6901 0.3941 0.4729; neighbours 1 S at 1.47 Å, 3 Na at 2.25–2.62 Å
O ×1 at 0.4290 0.4399 0.6862; neighbours 1 S at 1.49 Å, 3 Na at 2.43–2.51 Å
O ×1 at 0.4779 0.6625 0.4355; neighbours 1 S at 1.48 Å, 3 Na at 2.27–2.53 Å
O ×1 at 0.4428 0.4350 0.4383; neighbours 1 S at 1.48 Å, 3 Na at 2.37–2.41 Å
O ×1 at 0.9702 0.6793 0.8133; neighbours 1 B at 1.43 Å, 1 Sb at 1.95 Å, 2 Na at 2.41–2.90 Å
O ×1 at 0.1250 0.7616 0.5326; neighbours 1 B at 1.32 Å, 3 Na at 2.26–2.40 Å
O ×1 at 0.7787 0.0151 0.6875; neighbours 1 B at 1.40 Å, 1 Sb at 1.98 Å, 2 Na at 2.47–2.57 Å
O ×1 at 0.0448 0.5212 0.6530; neighbours 1 B at 1.39 Å, 1 Sb at 2.18 Å, 2 Na at 2.29–2.37 Å
O ×1 at 0.6636 0.8200 0.0150; neighbours 1 B at 1.41 Å, 1 Sb at 1.95 Å, 2 Na at 2.29–2.54 Å
O ×1 at 0.7369 0.5302 0.1259; neighbours 1 B at 1.31 Å, 3 Na at 2.23–2.52 Å
O ×1 at 0.6609 0.0517 0.5045; neighbours 1 B at 1.34 Å, 1 Sb at 2.28 Å, 2 Na at 2.28–2.34 Å
O ×1 at 0.5005 0.0219 0.7845; neighbours 1 B at 1.40 Å, 1 Sb at 1.98 Å, 2 Na at 2.39–2.51 Å
O ×1 at 0.7554 0.6853 0.4949; neighbours 1 B at 1.36 Å, 1 Sb at 2.21 Å, 2 Na at 2.29–2.44 Å
O ×1 at 0.5158 0.6886 0.0096; neighbours 1 B at 1.42 Å, 1 Sb at 1.97 Å, 2 Na at 2.39–2.66 Å
O ×1 at 0.6691 0.5096 0.7661; neighbours 1 B at 1.35 Å, 1 Sb at 2.22 Å, 2 Na at 2.25–2.39 Å
O ×1 at 0.2464 0.9546 0.0583; neighbours 1 B at 1.42 Å, 1 Sb at 1.96 Å, 2 Na at 2.50 Å
O ×1 at 0.5026 0.7939 0.6831; neighbours 1 B at 1.42 Å, 1 Sb at 1.96 Å, 2 Na at 2.36–2.54 Å
O ×1 at 0.0938 0.2399 0.9550; neighbours 1 B at 1.36 Å, 1 Sb at 2.23 Å, 2 Na at 2.37–2.40 Å
O ×1 at 0.2365 0.0540 0.7366; neighbours 1 B at 1.38 Å, 1 Sb at 1.99 Å, 2 Na at 2.42–2.71 Å
O ×1 at 0.9783 0.0746 0.2236; neighbours 1 B at 1.36 Å, 1 Sb at 2.22 Å, 2 Na at 2.43 Å
O ×1 at 0.2446 0.7332 0.9519; neighbours 1 B at 1.40 Å, 1 Sb at 1.98 Å, 2 Na at 2.55–2.57 Å
O ×1 at 0.0786 0.7065 0.2320; neighbours 1 B at 1.35 Å, 1 Sb at 2.22 Å, 2 Na at 2.41–2.45 Å
O ×1 at 0.9663 0.2438 0.7337; neighbours 1 B at 1.37 Å, 1 Sb at 2.07 Å, 2 Na at 2.39–2.57 Å
O ×1 at 0.0472 0.9683 0.7376; neighbours 1 B at 1.39 Å, 1 Sb at 2.00 Å, 2 Na at 2.44–2.58 Å
O ×1 at 0.7113 0.2442 0.0686; neighbours 1 B at 1.34 Å, 2 Na at 2.32–2.36 Å, 1 Sb at 2.32 Å
O ×1 at 0.9688 0.7339 0.0494; neighbours 1 B at 1.39 Å, 1 Sb at 1.98 Å, 2 Na at 2.40–2.52 Å
O ×1 at 0.7454 0.9597 0.2304; neighbours 1 B at 1.39 Å, 1 Sb at 2.00 Å, 2 Na at 2.51–2.64 Å
O ×1 at 0.7365 0.0641 0.9593; neighbours 1 B at 1.41 Å, 1 Sb at 1.96 Å, 2 Na at 2.31–2.59 Å
O ×1 at 0.3099 0.3045 0.3266; neighbours 1 S at 1.47 Å, 3 Na at 2.43–2.65 Å
O ×1 at 0.3037 0.3205 0.0773; neighbours 1 S at 1.48 Å, 3 Na at 2.38–2.47 Å
O ×1 at 0.3094 0.0701 0.3060; neighbours 1 S at 1.48 Å, 3 Na at 2.39–2.48 Å
O ×1 at 0.0641 0.3124 0.3169; neighbours 1 S at 1.48 Å, 3 Na at 2.37–2.44 Å
Volume 344.7 Å³ per formula unit, formation energy -1464 kcal/mol

---

### Sr25Cl52
Space group P-1 (No. 2), 77 atoms in the conventional cell
Cell: a = 8.542 Å, b = 12.904 Å, c = 20.344 Å, α = 71.80 °, β = 82.30 °, γ = 84.58 °
Sr ×2 at 0.7585 0.8988 0.0203; neighbours 8 Cl at 2.98–3.06 Å
Sr ×2 at 0.8473 0.1051 0.1793; neighbours 9 Cl at 2.97–3.67 Å
Sr ×2 at 0.3286 0.3036 0.1388; neighbours 9 Cl at 2.90–3.63 Å
Sr ×2 at 0.4429 0.1023 0.3815; neighbours 9 Cl at 3.00–3.67 Å
Sr ×2 at 0.7978 0.4956 0.0973; neighbours 9 Cl at 2.95–3.31 Å
Sr ×2 at 0.9147 0.2915 0.3425; neighbours 9 Cl at 2.93–3.27 Å
Sr ×2 at 0.2721 0.7043 0.0613; neighbours 8 Cl at 2.90–3.12 Å
Sr ×2 at 0.0371 0.1013 0.5791; neighbours 8 Cl at 2.95–3.05 Å
Sr ×2 at 0.3874 0.4947 0.3009; neighbours 9 Cl at 2.93–3.31 Å
Sr ×2 at 0.5181 0.2993 0.5446; neighbours 8 Cl at 2.90–3.11 Å
Sr ×2 at 0.8842 0.7099 0.2601; neighbours 8 Cl at 2.92–3.23 Å
Sr ×2 at 0.6354 0.0978 0.7806; neighbours 8 Cl at 2.98–3.07 Å
Sr ×1 at 0.0000 0.5000 0.5000; neighbours 8 Cl at 2.98–3.06 Å
Cl ×2 at 0.8967 0.1007 0.0292; neighbours 4 Sr at 2.98–3.04 Å
Cl ×2 at 0.1976 0.0985 0.1296; neighbours 4 Sr at 2.98–3.04 Å
Cl ×2 at 0.4954 0.1051 0.2307; neighbours 4 Sr at 3.02–3.05 Å
Cl ×2 at 0.6728 0.2967 0.0846; neighbours 4 Sr at 2.95–3.02 Å
Cl ×2 at 0.9924 0.3015 0.1859; neighbours 4 Sr at 2.90–3.13 Å
Cl ×2 at 0.1459 0.5031 0.0494; neighbours 4 Sr at 2.95–3.07 Å
Cl ×2 at 0.4380 0.5133 0.1457; neighbours 4 Sr at 2.90–3.11 Å
Cl ×2 at 0.7953 0.0918 0.3327; neighbours 4 Sr at 2.93–3.05 Å
Cl ×2 at 0.0937 0.0976 0.4313; neighbours 4 Sr at 2.97–3.02 Å
Cl ×2 at 0.6348 0.3228 0.2416; neighbours 6 Sr at 3.27–3.67 Å
Cl ×2 at 0.5657 0.3014 0.4004; neighbours 4 Sr at 2.90–3.10 Å
Cl ×2 at 0.2569 0.2965 0.2943; neighbours 4 Sr at 2.93–3.11 Å
Cl ×2 at 0.9222 0.6968 0.1151; neighbours 4 Sr at 2.98–3.06 Å
Cl ×2 at 0.6851 0.1007 0.6319; neighbours 4 Sr at 2.98–3.05 Å
Cl ×2 at 0.0371 0.5014 0.3479; neighbours 4 Sr at 3.02–3.06 Å
Cl ×2 at 0.3886 0.0982 0.5314; neighbours 4 Sr at 3.00–3.03 Å
Cl ×2 at 0.7435 0.4927 0.2499; neighbours 4 Sr at 3.07–3.23 Å
Cl ×2 at 0.4116 0.9006 0.0698; neighbours 4 Sr at 2.96–3.04 Å
Cl ×2 at 0.5373 0.6954 0.3063; neighbours 4 Sr at 2.99–3.07 Å
Cl ×2 at 0.8722 0.2978 0.4910; neighbours 4 Sr at 2.96–3.08 Å
Cl ×2 at 0.1701 0.2997 0.5907; neighbours 4 Sr at 2.97–3.04 Å
Cl ×2 at 0.2272 0.7022 0.2123; neighbours 4 Sr at 2.96–3.04 Å
Cl ×2 at 0.6562 0.4988 0.5506; neighbours 4 Sr at 2.97–3.11 Å
Cl ×2 at 0.2882 0.0952 0.8303; neighbours 4 Sr at 3.00–3.04 Å
Cl ×2 at 0.9850 0.0950 0.7304; neighbours 4 Sr at 2.92–3.03 Å
Cl ×2 at 0.3675 0.3020 0.9903; neighbours 4 Sr at 2.98–3.12 Å
Volume 2107.8 Å³ per formula unit, formation energy -4939 kcal/mol

---

### SmPu
Space group P-6m2 (No. 187), 2 atoms in the conventional cell
Cell: a = 3.485 Å, c = 5.655 Å
Sm ×1 at 0.6667 0.3333 0.0000; neighbours 6 Pu at 3.47 Å, 6 Sm at 3.49 Å
Pu ×1 at 0.0000 0.0000 0.5000; neighbours 6 Sm at 3.47 Å, 6 Pu at 3.49 Å
Volume 59.5 Å³ per formula unit, formation energy 2 kcal/mol

---

### Li10Mn21O48
Space group C2/m (No. 12), 158 atoms in the conventional cell
Cell: a = 9.887 Å, b = 5.689 Å, c = 28.028 Å, β = 90.39 °
Li ×4 at 0.0032 0.5000 0.9394; neighbours 4 O at 1.87–1.97 Å
Li ×4 at 0.1685 0.0000 0.1020; neighbours 4 O at 1.90–1.97 Å
Li ×4 at 0.3372 0.5000 0.2709; neighbours 4 O at 1.88–1.94 Å
Li ×4 at 0.0009 0.5000 0.4337; neighbours 4 O at 1.87–1.99 Å
Li ×4 at 0.1702 0.0000 0.6072; neighbours 4 O at 1.86–2.02 Å
Mn ×4 at 0.2500 0.7500 0.0000; neighbours 6 O at 1.86–1.93 Å, 2 Mn at 2.79 Å
Mn ×4 at 0.1665 0.5000 0.1668; neighbours 6 O at 1.88–1.92 Å
Mn ×4 at 0.3369 0.5000 0.0802; neighbours 6 O at 1.78–2.02 Å, 2 Mn at 2.79 Å
Mn ×8 at 0.4178 0.2490 0.1668; neighbours 6 O at 1.88–1.93 Å
Mn ×4 at 0.4978 0.0000 0.2519; neighbours 6 O at 1.80–2.00 Å, 2 Mn at 2.79 Å
Mn ×8 at 0.0823 0.2520 0.3327; neighbours 6 O at 1.85–1.94 Å, 2 Mn at 2.79 Å
Mn ×2 at 0.0000 0.0000 0.5000; neighbours 6 O at 1.89–1.92 Å
Mn ×4 at 0.1696 0.0000 0.4127; neighbours 6 O at 1.76–2.05 Å, 2 Mn at 2.79 Å
Mn ×4 at 0.2500 0.7500 0.5000; neighbours 6 O at 1.90–1.92 Å
O ×8 at 0.1050 0.2357 0.9558; neighbours 2 Mn at 1.78–1.89 Å, 1 Li at 1.87 Å
O ×4 at 0.1800 0.0000 0.0344; neighbours 2 Mn at 1.86 Å, 1 Li at 1.90 Å
O ×4 at 0.3188 0.0000 0.9604; neighbours 3 Mn at 1.91–1.93 Å, 1 Li at 1.92 Å
O ×8 at 0.2582 0.7248 0.1283; neighbours 3 Mn at 1.91–2.02 Å, 1 Li at 1.94 Å
O ×4 at 0.3347 0.5000 0.2016; neighbours 3 Mn at 1.92 Å, 1 Li at 1.94 Å
O ×4 at 0.4832 0.5000 0.1271; neighbours 3 Mn at 1.93–1.95 Å, 1 Li at 1.97 Å
O ×4 at 0.3532 0.0000 0.2052; neighbours 3 Mn at 1.89–1.93 Å
O ×8 at 0.4399 0.2372 0.2890; neighbours 2 Mn at 1.80–1.86 Å, 1 Li at 1.88 Å
O ×8 at 0.0752 0.7230 0.2042; neighbours 3 Mn at 1.88–2.00 Å
O ×4 at 0.0131 0.5000 0.3672; neighbours 2 Mn at 1.85 Å, 1 Li at 1.87 Å
O ×4 at 0.4999 0.0000 0.1310; neighbours 3 Mn at 1.92 Å, 1 Li at 1.97 Å
O ×4 at 0.1529 0.5000 0.2937; neighbours 3 Mn at 1.92 Å, 1 Li at 1.94 Å
O ×4 at 0.0142 0.0000 0.3728; neighbours 3 Mn at 1.89–1.94 Å, 1 Li at 1.91 Å
O ×8 at 0.0905 0.2260 0.4623; neighbours 3 Mn at 1.89–2.05 Å, 1 Li at 1.96 Å
O ×8 at 0.2287 0.2348 0.3774; neighbours 2 Mn at 1.76–1.91 Å, 1 Li at 1.86 Å
O ×4 at 0.1564 0.0000 0.2997; neighbours 2 Mn at 1.86 Å
O ×4 at 0.1672 0.0000 0.5353; neighbours 3 Mn at 1.92 Å, 1 Li at 2.02 Å
O ×4 at 0.3158 0.0000 0.4611; neighbours 3 Mn at 1.91–1.98 Å, 1 Li at 1.99 Å
Volume 788.2 Å³ per formula unit, formation energy -3442 kcal/mol